Relaxed crystal structure (computed, from a machine-learned potential, ±0.7 kcal/mol per atom)

Sr2ZnP2F
Space group Pmm2 (No. 25), 6 atoms in the conventional cell
Cell: a = 3.974 Å, b = 4.530 Å, c = 7.836 Å
Sr ×1 at 0.0000 0.0000 0.6526
Sr ×1 at 0.5000 0.0000 0.2027
Zn ×1 at 0.0000 0.5000 0.0019
P ×1 at 0.0000 0.5000 0.2967
P ×1 at 0.5000 0.5000 0.8460
F ×1 at 0.5000 0.0000 0.5001
Volume 141.0 Å³ per formula unit, formation energy -209 kcal/mol